# Crystal structures (computed, ±1.2 kcal/mol per atom)

KFeS2O12
Space group P2_1/c (No. 14), 64 atoms in the conventional cell
Cell: a = 9.624 Å, b = 10.307 Å, c = 9.338 Å, β = 105.87 °
K ×4; neighbours 12 O at 2.69–3.53 Å
Fe ×4; neighbours 5 O at 1.61–2.00 Å
S ×4; neighbours 4 O at 1.44–1.53 Å
S ×4; neighbours 4 O at 1.43–1.52 Å
O ×4; neighbours 1 S at 1.52 Å
O ×4; neighbours 1 S at 1.48 Å, 1 Fe at 1.99 Å
O ×4; neighbours 1 O at 1.21 Å, 1 K at 3.32 Å
O ×4; neighbours 1 S at 1.45 Å, 2 K at 2.71–3.12 Å
O ×4; neighbours 1 S at 1.53 Å, 1 Fe at 1.97 Å, 1 K at 3.35 Å
O ×4; neighbours 1 O at 1.21 Å, 1 K at 2.87 Å
O ×4; neighbours 1 S at 1.49 Å, 1 Fe at 2.00 Å, 1 K at 2.77 Å
O ×4; neighbours 1 S at 1.44 Å, 2 K at 2.78–2.89 Å
O ×4; neighbours 2 K at 3.25–3.53 Å
O ×4; neighbours 1 Fe at 1.61 Å, 1 K at 2.69 Å
O ×4; neighbours 1 S at 1.43 Å, 1 K at 2.70 Å
O ×4; neighbours 1 S at 1.47 Å, 1 Fe at 1.97 Å
Volume 222.7 Å³ per formula unit, formation energy -352 kcal/mol

---

In2Bi
Space group P-6m2 (No. 187), 3 atoms in the conventional cell
Cell: a = 5.491 Å, c = 3.230 Å
In ×1; neighbours 3 Bi at 3.17 Å, 2 In at 3.23 Å
In ×1; neighbours 2 In at 3.23 Å, 6 Bi at 3.56 Å
Bi ×1; neighbours 9 In at 3.17–3.56 Å, 2 Bi at 3.23 Å
Volume 84.3 Å³ per formula unit, formation energy 2 kcal/mol